Relaxed crystal structure (calculated, from a machine-learned potential, ±0.05 eV per atom)

### ZrH12C2N6F6
Space group P-1 (No. 2), 54 atoms in the conventional cell
Cell: a = 7.990 Å, b = 8.212 Å, c = 9.839 Å, α = 99.71 °, β = 103.27 °, γ = 114.81 °
Zr ×2 at 0.4773 0.1404 0.1536; neighbours 7 F at 2.00–2.18 Å
H ×2 at 0.2652 0.0068 0.4170; neighbours 1 N at 1.01 Å
H ×2 at 0.2296 0.9162 0.5632; neighbours 1 N at 1.01 Å
H ×2 at 0.2762 0.3239 0.7829; neighbours 1 N at 1.01 Å
H ×2 at 0.2365 0.0968 0.7728; neighbours 1 N at 1.01 Å
H ×2 at 0.3414 0.6585 0.1037; neighbours 1 N at 1.01 Å
H ×2 at 0.3544 0.4531 0.1016; neighbours 1 N at 1.01 Å
H ×2 at 0.0847 0.1952 0.0986; neighbours 1 N at 1.01 Å
H ×2 at 0.9234 0.2285 0.1797; neighbours 1 N at 1.01 Å
H ×2 at 0.3314 0.3106 0.4440; neighbours 1 N at 1.01 Å
H ×2 at 0.3361 0.4465 0.5993; neighbours 1 N at 1.01 Å
H ×2 at 0.0898 0.4888 0.8111; neighbours 1 N at 1.01 Å
H ×2 at 0.1256 0.7099 0.2035; neighbours 1 N at 1.01 Å
C ×2 at 0.1287 0.4620 0.1555; neighbours 3 N at 1.32 Å
C ×2 at 0.2582 0.1762 0.5901; neighbours 3 N at 1.33 Å
N ×2 at 0.7586 0.9829 0.4858; neighbours 2 H at 1.01 Å, 1 C at 1.33 Å
N ×2 at 0.2387 0.1939 0.7220; neighbours 2 H at 1.01 Å, 1 C at 1.33 Å
N ×2 at 0.7023 0.4631 0.8698; neighbours 2 H at 1.01 Å, 1 C at 1.33 Å
N ×2 at 0.0411 0.2815 0.1469; neighbours 2 H at 1.01 Å, 1 C at 1.32 Å
N ×2 at 0.2850 0.3161 0.5315; neighbours 2 H at 1.01 Å, 1 C at 1.33 Å
N ×2 at 0.9485 0.4292 0.8071; neighbours 2 H at 1.01 Å, 1 C at 1.33 Å
F ×2 at 0.7529 0.8699 0.9884; neighbours 1 Zr at 2.00 Å
F ×2 at 0.4146 0.8649 0.0307; neighbours 2 Zr at 2.16–2.18 Å
F ×2 at 0.4708 0.2979 0.3300; neighbours 1 Zr at 2.01 Å
F ×2 at 0.6369 0.4157 0.1561; neighbours 1 Zr at 2.07 Å
F ×2 at 0.7315 0.1536 0.2628; neighbours 1 Zr at 2.02 Å
F ×2 at 0.3025 0.9504 0.2349; neighbours 1 Zr at 2.03 Å
Volume 272.0 Å³ per formula unit, formation energy -32.52 eV per formula unit


Relaxed crystal structures (±0.7 kcal/mol per atom)

Mg2Dy3TiS8
Space group R-3m (No. 166), 42 atoms in the conventional cell
Cell: a = 7.765 Å, c = 18.616 Å
Dy ×9 at 0.3333 0.1667 0.6667
Mg ×6 at 0.6667 0.3333 0.4576
Ti ×3 at 0.0000 0.0000 0.5000
S ×18 at 0.3114 0.1557 0.4211
S ×6 at 0.0000 0.0000 0.7458
Volume 324.0 Å³ per formula unit, formation energy -646 kcal/mol

---

Li3Cr3VO8
Space group C2/c (No. 15), 60 atoms in the conventional cell
Cell: a = 10.052 Å, b = 5.800 Å, c = 10.090 Å, β = 110.00 °
Li ×4 at 0.2500 0.7500 0.5000
Li ×8 at 0.2465 0.9919 0.2525
V ×4 at 0.2500 0.2500 0.5000
Cr ×4 at 0.0000 0.0000 0.0000
Cr ×4 at 0.0000 0.2450 0.2500
Cr ×4 at 0.0000 0.5000 0.5000
O ×8 at 0.8870 0.2501 0.3779
O ×8 at 0.1274 0.4726 0.3852
O ×8 at 0.6239 0.4804 0.8827
O ×8 at 0.1248 0.2504 0.6100
Volume 138.2 Å³ per formula unit, formation energy -827 kcal/mol